Crystal structure (computed, from a machine-learned potential, ±1.2 kcal/mol per atom)

MgNdSi2
Space group I4_1/amd (No. 141), 32 atoms in the conventional cell, origin choice 2
Cell: a = 4.207 Å, c = 36.615 Å
Nd ×8 at 0.5000 0.2500 0.7026
Mg ×8 at 0.5000 0.7500 0.6250
Si ×8 at 0.0000 0.7500 0.5772
Si ×8 at 0.0000 0.2500 0.2644
Volume 81.0 Å³ per formula unit, formation energy -53 kcal/mol

Crystal structures (±0.07 eV/atom)

Pm2NiPt
Space group Fm-3m (No. 225), 16 atoms in the conventional cell
Cell: a = 6.969 Å
Pm ×8; neighbours 4 Pt at 3.02 Å, 4 Ni at 3.02 Å, 18 Pm at 3.48–4.93 Å
Ni ×4; neighbours 8 Pm at 3.02 Å
Pt ×4; neighbours 8 Pm at 3.02 Å
Volume 84.6 Å³ per formula unit, formation energy -0.695 eV/atom

---

ThNi2Al3
Space group P6/mmm (No. 191), 6 atoms in the conventional cell
Cell: a = 5.294 Å, c = 4.044 Å
Th ×1; neighbours 6 Ni at 3.06 Å, 12 Al at 3.33 Å, 2 Th at 4.04 Å
Al ×3; neighbours 4 Ni at 2.53 Å, 4 Al at 2.65 Å, 4 Th at 3.33 Å
Ni ×2; neighbours 6 Al at 2.53 Å, 3 Ni at 3.06 Å, 3 Th at 3.06 Å
Volume 98.1 Å³ per formula unit, formation energy -0.676 eV/atom

---

Sc2TcTl
Space group Fm-3m (No. 225), 16 atoms in the conventional cell
Cell: a = 6.743 Å
Sc ×8; neighbours 4 Tl at 2.92 Å, 4 Tc at 2.92 Å, 6 Sc at 3.37 Å
Tl ×4; neighbours 8 Sc at 2.92 Å, 6 Tc at 3.37 Å
Tc ×4; neighbours 8 Sc at 2.92 Å, 6 Tl at 3.37 Å
Volume 76.6 Å³ per formula unit, formation energy -0.255 eV/atom

---

TcC4NO4
Space group P2_1 (No. 4), 40 atoms in the conventional cell
Cell: a = 6.610 Å, b = 10.472 Å, c = 7.145 Å, β = 111.13 °
Tc ×2; neighbours 5 O at 2.00–2.13 Å, 1 N at 2.37 Å
Tc ×2; neighbours 5 O at 1.68–2.22 Å
C ×2; neighbours 1 O at 1.24 Å, 1 N at 1.35 Å, 1 C at 1.54 Å
C ×2; neighbours 1 O at 1.26 Å, 1 N at 1.38 Å, 1 C at 1.44 Å
C ×2; neighbours 1 O at 1.36 Å, 2 C at 1.38–1.44 Å
C ×2; neighbours 1 O at 1.28 Å, 2 C at 1.38–1.54 Å
C ×2; neighbours 2 C at 1.45–1.50 Å, 1 N at 1.50 Å
C ×2; neighbours 2 C at 1.46–1.49 Å, 1 N at 1.51 Å
C ×2; neighbours 1 O at 1.19 Å, 2 C at 1.49 Å
C ×2; neighbours 1 O at 1.33 Å, 2 C at 1.45 Å, 1 N at 1.49 Å
N ×2; neighbours 2 C at 1.35–1.38 Å, 1 Tc at 2.37 Å
N ×2; neighbours 3 C at 1.49–1.51 Å
O ×2; neighbours 1 C at 1.36 Å, 2 Tc at 2.10–2.22 Å
O ×2; neighbours 1 Tc at 1.68 Å
O ×2; neighbours 1 C at 1.26 Å, 1 Tc at 2.02 Å
O ×2; neighbours 1 C at 1.24 Å, 1 Tc at 2.00 Å
O ×2; neighbours 1 C at 1.28 Å, 1 Tc at 2.00 Å
O ×2; neighbours 1 Tc at 1.71 Å
O ×2; neighbours 1 C at 1.19 Å, 1 Tc at 2.13 Å
O ×2; neighbours 1 C at 1.33 Å, 2 Tc at 2.07–2.17 Å
Volume 115.3 Å³ per formula unit, formation energy -0.065 eV/atom